Crystal structures (computed, ±1.2 kcal/mol per atom)

### CaZn2P2O8
Space group P-1 (No. 2), 26 atoms in the conventional cell
Cell: a = 4.960 Å, b = 8.389 Å, c = 8.922 Å, α = 113.66 °, β = 102.44 °, γ = 94.26 °
Ca ×2; neighbours 8 O at 2.33–2.97 Å
Zn ×2; neighbours 4 O at 1.95–2.00 Å
Zn ×2; neighbours 4 O at 1.91–2.00 Å
P ×2; neighbours 4 O at 1.53–1.56 Å
P ×2; neighbours 4 O at 1.50–1.56 Å
O ×2; neighbours 1 P at 1.53 Å, 2 Ca at 2.41–2.52 Å
O ×2; neighbours 1 P at 1.54 Å, 1 Zn at 1.93 Å, 1 Ca at 2.47 Å
O ×2; neighbours 1 P at 1.56 Å, 2 Zn at 2.00 Å
O ×2; neighbours 1 P at 1.53 Å, 1 Zn at 1.91 Å, 1 Ca at 2.50 Å
O ×2; neighbours 1 P at 1.56 Å, 2 Zn at 1.95–2.00 Å
O ×2; neighbours 1 P at 1.50 Å, 2 Ca at 2.33–2.97 Å
O ×2; neighbours 1 P at 1.53 Å, 1 Zn at 1.95 Å, 1 Ca at 2.53 Å
O ×2; neighbours 1 P at 1.54 Å, 1 Zn at 1.94 Å, 1 Ca at 2.37 Å
Volume 163.3 Å³ per formula unit, formation energy -794 kcal/mol

---

### Ca2MnWO6
Space group P2_1/c (No. 14), 20 atoms in the conventional cell
Cell: a = 5.428 Å, b = 5.646 Å, c = 9.450 Å, β = 124.74 °
Ca ×4; neighbours 8 O at 2.31–2.79 Å
Mn ×2; neighbours 6 O at 2.14–2.17 Å
W ×2; neighbours 6 O at 1.92 Å
O ×4; neighbours 1 W at 1.92 Å, 1 Mn at 2.17 Å, 3 Ca at 2.35–2.79 Å
O ×4; neighbours 1 W at 1.92 Å, 1 Mn at 2.15 Å, 3 Ca at 2.34–2.69 Å
O ×4; neighbours 1 W at 1.92 Å, 1 Mn at 2.14 Å, 2 Ca at 2.31–2.38 Å
Volume 119.0 Å³ per formula unit, formation energy -649 kcal/mol

---

### MgLaZn2
Space group Fm-3m (No. 225), 16 atoms in the conventional cell
Cell: a = 7.057 Å
La ×4; neighbours 8 Zn at 3.06 Å, 6 Mg at 3.53 Å, 12 La at 4.99 Å
Mg ×4; neighbours 8 Zn at 3.06 Å, 6 La at 3.53 Å
Zn ×8; neighbours 4 Mg at 3.06 Å, 4 La at 3.06 Å
Volume 87.9 Å³ per formula unit, formation energy -31 kcal/mol

Crystal structures (±0.05 eV per atom)

### Li5V3P8O29
Space group P1 (No. 1), 90 atoms in the conventional cell
Cell: a = 9.560 Å, b = 9.593 Å, c = 13.876 Å, α = 89.71 °, β = 87.22 °, γ = 60.12 °
Li: neighbours 3 to 5 O at 1.79–2.35 Å
V: neighbours 6 O at 1.74–2.05 Å
P: neighbours 4 O at 1.46–1.62 Å
O: neighbours 1 to 2 P at 1.46–1.62 Å, 0 to 2 Li at 1.79–2.35 Å, 0 to 1 V at 1.74–2.05 Å
Volume 550.9 Å³ per formula unit, formation energy -111.45 eV per formula unit

---

### CaAgHg2
Space group Fm-3m (No. 225), 16 atoms in the conventional cell
Cell: a = 7.035 Å
Ca ×4 at 0.0000 0.0000 0.0000
Ag ×4 at 0.5000 0.5000 0.5000
Hg ×8 at 0.7500 0.2500 0.7500
Volume 87.1 Å³ per formula unit, formation energy -1.47 eV per formula unit
Same arrangement of atoms: PmGdAl2, Li2ErIn, PmPrHg2, CaSmHg2

---

### Ba10Pr5IrRu4O30
Space group C2/m (No. 12), 100 atoms in the conventional cell
Cell: a = 10.343 Å, b = 5.955 Å, c = 24.604 Å, β = 97.76 °
Ba ×4 at 0.0484 0.0000 0.1492
Ba ×4 at 0.9486 0.5000 0.3496
Ba ×4 at 0.8494 0.0000 0.5501
Ba ×4 at 0.2500 0.0000 0.7506
Ba ×4 at 0.1499 0.5000 0.9504
Pr ×4 at 0.0995 0.0000 0.2997
Pr ×2 at 0.0000 0.5000 0.5000
Pr ×4 at 0.8005 0.5000 0.9005
Ir ×2 at 0.0000 0.0000 0.0000
Ru ×4 at 0.8990 0.5000 0.1995
Ru ×4 at 0.2996 0.5000 0.3998
O ×8 at 0.9809 0.7312 0.2490
O ×8 at 0.8800 0.2313 0.4497
O ×8 at 0.2806 0.2313 0.6500
O ×8 at 0.1831 0.7325 0.8496
O ×8 at 0.0855 0.2342 0.0495
O ×4 at 0.9525 0.0000 0.3611
O ×4 at 0.8533 0.5000 0.5616
O ×4 at 0.2523 0.5000 0.7611
O ×4 at 0.1505 0.0000 0.9583
O ×4 at 0.0508 0.5000 0.1597
Volume 750.8 Å³ per formula unit, formation energy -131.83 eV per formula unit

---

### Na3ZnYP2SO12
Space group Cc (No. 9), 80 atoms in the conventional cell
Cell: a = 15.339 Å, b = 9.080 Å, c = 8.676 Å, β = 120.73 °
Na ×4 at 0.8684 0.5555 0.3518
Na ×4 at 0.6636 0.0833 0.2477
Na ×4 at 0.7675 0.7575 0.4998
Y ×4 at 0.5848 0.7338 0.0415
Zn ×4 at 0.9235 0.8394 0.9465
P ×4 at 0.5057 0.9075 0.3085
P ×4 at 0.8340 0.8925 0.1963
S ×4 at 0.6498 0.4295 0.2254
O ×4 at 0.9012 0.4151 0.1418
O ×4 at 0.5469 0.4743 0.0766
O ×4 at 0.8225 0.8490 0.0158
O ×4 at 0.5498 0.9376 0.8786
O ×4 at 0.4206 0.6943 0.8499
O ×4 at 0.6406 0.6294 0.8731
O ×4 at 0.9971 0.6632 0.9630
O ×4 at 0.8522 0.9398 0.7183
O ×4 at 0.6984 0.6764 0.6694
O ×4 at 0.5816 0.8256 0.2736
O ×4 at 0.7055 0.5708 0.2759
O ×4 at 0.7363 0.8570 0.1964
Volume 259.7 Å³ per formula unit, formation energy -51.12 eV per formula unit

---

### PrFeSi
Space group P4/nmm (No. 129), 6 atoms in the conventional cell, origin choice 2
Cell: a = 4.084 Å, c = 6.791 Å
Pr ×2 at 0.2500 0.2500 0.3181
Fe ×2 at 0.2500 0.7500 0.0000
Si ×2 at 0.2500 0.2500 0.8288
Volume 56.6 Å³ per formula unit, formation energy -1.71 eV per formula unit
Same arrangement of atoms: LaRuSi, DyFeSi, BaMnGe, GdCoSi

---

### YbPtO3
Space group P1 (No. 1), 5 atoms in the conventional cell
Cell: a = 3.748 Å, b = 3.981 Å, c = 4.535 Å, α = 81.02 °, β = 78.91 °, γ = 82.57 °
Yb ×1 at 0.1181 0.1038 0.1069
Pt ×1 at 0.4188 0.4925 0.5584
O ×1 at 0.6426 0.3161 0.9283
O ×1 at 0.0163 0.5840 0.3213
O ×1 at 0.3042 0.0037 0.5851
Volume 65.2 Å³ per formula unit, formation energy -8.38 eV per formula unit